# Crystal structures (computed, from a machine-learned potential, ±0.05 eV/atom)

Nd6Ta4Al43
Space group P6_3/mcm (No. 193), 106 atoms in the conventional cell
Cell: a = 11.112 Å, c = 17.930 Å
Nd ×12 at 0.0000 0.4711 0.0956; neighbours 15 Al at 3.07–3.49 Å, 1 Nd at 3.49 Å, 1 Ta at 3.55 Å
Ta ×2 at 0.0000 0.0000 0.0000; neighbours 12 Al at 2.71–2.88 Å
Ta ×6 at 0.0000 0.2711 0.2500; neighbours 10 Al at 2.61–2.75 Å, 2 Nd at 3.55 Å
Al ×12 at 0.5943 0.4455 0.2500; neighbours 1 Ta at 2.73 Å, 7 Al at 2.75–2.86 Å, 2 Nd at 3.12 Å
Al ×12 at 0.0000 0.8414 0.6151; neighbours 2 Ta at 2.71 Å, 7 Al at 2.76–2.96 Å, 1 Nd at 3.49 Å
Al ×12 at 0.4946 0.2473 0.0000; neighbours 6 Al at 2.76–2.87 Å, 4 Nd at 3.14–3.42 Å
Al ×6 at 0.0000 0.8530 0.2500; neighbours 2 Ta at 2.61 Å, 10 Al at 2.83–2.96 Å
Al ×8 at 0.6667 0.3333 0.1263; neighbours 9 Al at 2.74–2.85 Å, 3 Nd at 3.27 Å
Al ×12 at 0.0000 0.7457 0.0301; neighbours 9 Al at 2.76–3.02 Å, 1 Ta at 2.88 Å, 2 Nd at 3.27–3.30 Å
Al ×24 at 0.3947 0.2360 0.1637; neighbours 6 Al at 2.74–2.92 Å, 1 Ta at 2.75 Å, 2 Nd at 3.07–3.36 Å
Volume 958.7 Å³ per formula unit, formation energy -0.347 eV/atom

Nd6W4Al43
Space group P6_3/mcm (No. 193), 106 atoms in the conventional cell
Cell: a = 11.020 Å, c = 17.828 Å
Nd ×12 at 0.4701 0.0000 0.4047; neighbours 15 Al at 3.07–3.42 Å, 1 Nd at 3.46 Å, 1 W at 3.55 Å
Al ×24 at 0.2353 0.3940 0.3357; neighbours 6 Al at 2.72–2.91 Å, 1 W at 2.72 Å, 2 Nd at 3.07–3.33 Å
Al ×12 at 0.8392 0.0000 0.8864; neighbours 2 W at 2.69 Å, 7 Al at 2.74–2.97 Å, 1 Nd at 3.42 Å
Al ×12 at 0.7469 0.0000 0.4695; neighbours 9 Al at 2.75–2.99 Å, 1 W at 2.84 Å, 2 Nd at 3.26–3.28 Å
Al ×12 at 0.4490 0.5953 0.2500; neighbours 1 W at 2.70 Å, 7 Al at 2.75–2.83 Å, 2 Nd at 3.09 Å
Al ×12 at 0.2471 0.4942 0.5000; neighbours 6 Al at 2.75–2.85 Å, 4 Nd at 3.11–3.40 Å
Al ×8 at 0.3333 0.6667 0.3728; neighbours 9 Al at 2.72–2.83 Å, 3 Nd at 3.25 Å
Al ×6 at 0.8529 0.0000 0.2500; neighbours 2 W at 2.56 Å, 10 Al at 2.81–2.97 Å
W ×6 at 0.2677 0.0000 0.2500; neighbours 10 Al at 2.56–2.72 Å, 2 Nd at 3.55 Å
W ×2 at 0.0000 0.0000 0.5000; neighbours 12 Al at 2.69–2.84 Å
Volume 937.5 Å³ per formula unit, formation energy -0.305 eV/atom


# Crystal structures (±5 kJ/mol per atom)

### Ni15Al4
Space group P4/mmm (No. 123), 19 atoms in the conventional cell
Cell: a = 3.547 Å, c = 17.165 Å
Al ×2; neighbours 12 Ni at 2.50 Å
Al ×2; neighbours 12 Ni at 2.50 Å
Ni ×1; neighbours 8 Ni at 2.34 Å
Ni ×2; neighbours 8 Ni at 2.50 Å, 4 Al at 2.51 Å
Ni ×2; neighbours 8 Ni at 2.50 Å, 4 Al at 2.51 Å
Ni ×4; neighbours 9 Ni at 2.34–3.04 Å, 2 Al at 2.50 Å
Ni ×4; neighbours 8 Ni at 2.50 Å, 4 Al at 2.50 Å
Ni ×2; neighbours 4 Al at 2.50 Å, 8 Ni at 2.51 Å
Volume 215.9 Å³ per formula unit, formation energy -478 kJ/mol

### Ni3Al4
Space group Ia-3d (No. 230), 112 atoms in the conventional cell
Cell: a = 11.352 Å
Al ×16; neighbours 6 Ni at 2.46 Å, 6 Al at 2.84 Å
Al ×48; neighbours 6 Ni at 2.43–2.52 Å, 5 Al at 2.64–2.84 Å
Ni ×48; neighbours 8 Al at 2.43–2.52 Å, 4 Ni at 2.77 Å
Volume 91.4 Å³ per formula unit, formation energy -428 kJ/mol
Same arrangement of atoms: Ni3Ga4

### Ni3Al2
Space group P4/mmm (No. 123), 10 atoms in the conventional cell
Cell: a = 2.883 Å, c = 13.979 Å
Al ×2; neighbours 9 Ni at 2.43–2.67 Å, 5 Al at 2.88 Å
Al ×2; neighbours 8 Ni at 2.49 Å, 6 Al at 2.86–2.89 Å
Ni ×2; neighbours 4 Al at 2.43 Å, 10 Ni at 2.44–2.88 Å
Ni ×2; neighbours 8 Al at 2.49–2.51 Å, 6 Ni at 2.79–2.88 Å
Ni ×1; neighbours 8 Al at 2.49 Å, 6 Ni at 2.86–2.88 Å
Ni ×1; neighbours 12 Ni at 2.44–2.88 Å, 2 Al at 2.67 Å
Volume 58.1 Å³ per formula unit, formation energy -255 kJ/mol

### NiAl3
Space group Pnma (No. 62), 16 atoms in the conventional cell
Cell: a = 6.587 Å, b = 7.338 Å, c = 4.788 Å
Al ×4; neighbours 3 Ni at 2.44–2.68 Å, 6 Al at 2.79–2.86 Å
Al ×8; neighbours 3 Ni at 2.43–2.48 Å, 7 Al at 2.72–2.86 Å
Ni ×4; neighbours 9 Al at 2.43–2.68 Å
Volume 57.9 Å³ per formula unit, formation energy -159 kJ/mol

### Ni5Al3
Space group Cmmm (No. 65), 16 atoms in the conventional cell
Cell: a = 6.571 Å, b = 7.469 Å, c = 3.751 Å
Al ×2; neighbours 8 Ni at 2.38–2.49 Å, 4 Al at 2.81 Å
Al ×4; neighbours 10 Ni at 2.46–2.55 Å, 2 Al at 2.81 Å
Ni ×2; neighbours 8 Ni at 2.49–2.62 Å, 4 Al at 2.50 Å
Ni ×4; neighbours 6 Ni at 2.49–2.65 Å, 6 Al at 2.49–2.50 Å
Ni ×4; neighbours 6 Al at 2.38–2.55 Å, 7 Ni at 2.62–2.93 Å
Volume 92.1 Å³ per formula unit, formation energy -438 kJ/mol

### NiAl2O4
Space group P1 (No. 1), 98 atoms in the conventional cell
Cell: a = 5.625 Å, b = 5.668 Å, c = 32.724 Å, α = 85.15 °, β = 85.40 °, γ = 60.35 °
Al: neighbours 4 to 6 O at 1.76–2.04 Å
Ni: neighbours 4 to 6 O at 1.88–2.09 Å
O: neighbours 1 to 4 Al at 1.76–2.04 Å, 0 to 3 Ni at 1.88–2.09 Å
Volume 64.5 Å³ per formula unit, formation energy -1916 kJ/mol